## Relaxed crystal structures (computed, from a machine-learned potential, ±0.05 eV per atom)

### CaH4As2O8
Space group P1 (No. 1), 30 atoms in the conventional cell
Cell: a = 5.707 Å, b = 7.665 Å, c = 8.461 Å, α = 68.36 °, β = 70.79 °, γ = 87.58 °
Ca ×1 at 0.7652 0.1872 0.9143
Ca ×1 at 0.2283 0.8164 0.0801
As ×1 at 0.8530 0.7638 0.8208
As ×1 at 0.1420 0.2318 0.1929
As ×1 at 0.3550 0.2430 0.6544
As ×1 at 0.6450 0.7637 0.3400
H ×1 at 0.0027 0.9739 0.5225
H ×1 at 0.0012 0.4723 0.0052
H ×1 at 0.6202 0.6004 0.7427
H ×1 at 0.3788 0.4042 0.2575
H ×1 at 0.2123 0.5181 0.5080
H ×1 at 0.7899 0.4893 0.4853
H ×1 at 0.6473 0.1820 0.4285
H ×1 at 0.3631 0.8251 0.5689
O ×1 at 0.1684 0.0645 0.8218
O ×1 at 0.1391 0.4040 0.6184
O ×1 at 0.5373 0.7919 0.5446
O ×1 at 0.8619 0.6035 0.3750
O ×1 at 0.4098 0.6776 0.3101
O ×1 at 0.5885 0.3295 0.6860
O ×1 at 0.9913 0.3281 0.0401
O ×1 at 0.0144 0.6731 0.9577
O ×1 at 0.3483 0.0937 0.1256
O ×1 at 0.6461 0.9092 0.8715
O ×1 at 0.2959 0.4360 0.1677
O ×1 at 0.7046 0.5649 0.8318
O ×1 at 0.9373 0.1431 0.3992
O ×1 at 0.0561 0.8547 0.6050
O ×1 at 0.4687 0.2111 0.4522
O ×1 at 0.8283 0.9436 0.1723
Volume 161.8 Å³ per formula unit, formation energy -25.01 eV per formula unit

---

### RbNb3Te2O12
Space group Pbcm (No. 57), 72 atoms in the conventional cell
Cell: a = 4.005 Å, b = 14.837 Å, c = 17.458 Å
Rb ×4 at 0.2252 0.5744 0.2500
Nb ×4 at 0.2348 0.2935 0.2500
Nb ×8 at 0.7703 0.6497 0.0694
Te ×8 at 0.6134 0.4123 0.0968
O ×8 at 0.2813 0.4338 0.0234
O ×8 at 0.7037 0.5298 0.1283
O ×8 at 0.2899 0.3957 0.1732
O ×8 at 0.2910 0.2070 0.1680
O ×4 at 0.7859 0.3001 0.2500
O ×4 at 0.7043 0.7500 0.0000
O ×8 at 0.2164 0.6459 0.0677
Volume 259.3 Å³ per formula unit, formation energy -41.11 eV per formula unit

---

### Li2VF4
Space group R-3 (No. 148), 126 atoms in the conventional cell
Cell: a = 12.156 Å, c = 11.514 Å
Li ×18 at 0.3684 0.4566 0.7380
Li ×18 at 0.6229 0.4695 0.9042
V ×18 at 0.4600 0.2786 0.1001
F ×18 at 0.6324 0.6213 0.9148
F ×18 at 0.8507 0.7268 0.0636
F ×18 at 0.6241 0.4486 0.1330
F ×18 at 0.6300 0.4532 0.7391
Volume 81.9 Å³ per formula unit, formation energy -21.17 eV per formula unit